Crystal structures (computed, machine-learned potential, ±0.7 kcal/mol per atom)

### KFe3S2O14
Space group C2 (No. 5), 40 atoms in the conventional cell
Cell: a = 11.672 Å, b = 6.790 Å, c = 7.325 Å, β = 121.97 °
K ×2 at 0.0000 0.9936 0.5000
Fe ×4 at 0.2579 0.7361 0.0076
Fe ×2 at 0.0000 0.9824 0.0000
S ×4 at 0.7944 0.4996 0.3815
O ×4 at 0.8702 0.5099 0.6090
O ×4 at 0.8300 0.3207 0.3034
O ×4 at 0.6459 0.4959 0.2973
O ×4 at 0.8228 0.6792 0.2903
O ×4 at 0.0819 0.1959 0.9402
O ×4 at 0.7714 0.5064 0.9335
O ×4 at 0.0817 0.8181 0.9298
Volume 246.2 Å³ per formula unit, formation energy -560 kcal/mol

### KFeS2O8
Space group C2/m (No. 12), 24 atoms in the conventional cell
Cell: a = 8.072 Å, b = 5.156 Å, c = 7.767 Å, β = 95.34 °
K ×2 at 0.0000 0.0000 0.5000
Fe ×2 at 0.0000 0.0000 0.0000
S ×4 at 0.8728 0.5000 0.2035
O ×4 at 0.2595 0.5000 0.9402
O ×4 at 0.1874 0.5000 0.6278
O ×8 at 0.0218 0.2673 0.8160
Volume 160.9 Å³ per formula unit, formation energy -498 kcal/mol

### KFeSe2O6
Space group Pnma (No. 62), 40 atoms in the conventional cell
Cell: a = 12.845 Å, b = 5.416 Å, c = 8.016 Å
K ×4 at 0.3727 0.2500 0.5054
Fe ×4 at 0.6006 0.2500 0.8013
Se ×4 at 0.7030 0.7500 0.0129
Se ×4 at 0.4371 0.7500 0.7928
O ×8 at 0.2046 0.5074 0.6210
O ×4 at 0.5203 0.2500 0.0090
O ×8 at 0.9975 0.4919 0.2094
O ×4 at 0.6695 0.2500 0.5710
Volume 139.4 Å³ per formula unit, formation energy -323 kcal/mol

### KFe4Si3O12
Space group P1 (No. 1), 20 atoms in the conventional cell
Cell: a = 5.293 Å, b = 5.295 Å, c = 10.227 Å, α = 79.64 °, β = 85.30 °, γ = 60.06 °
K ×1 at 0.9994 0.4991 0.0026
Fe ×1 at 0.9996 0.9941 0.4993
Fe ×1 at 0.6929 0.6572 0.4994
Fe ×1 at 0.3062 0.3494 0.4956
Fe ×1 at 0.6663 0.0970 0.2196
Si ×1 at 0.3404 0.7595 0.2173
Si ×1 at 0.3361 0.9055 0.7754
Si ×1 at 0.6611 0.2450 0.7747
O ×1 at 0.0296 0.0387 0.1677
O ×1 at 0.9995 0.0540 0.8277
O ×1 at 0.5939 0.8317 0.1600
O ×1 at 0.3835 0.4777 0.1590
O ×1 at 0.4974 0.0569 0.8344
O ×1 at 0.5035 0.5530 0.8364
O ×1 at 0.9953 0.3594 0.4104
O ×1 at 0.0074 0.6291 0.6003
O ×1 at 0.6375 0.0412 0.4051
O ×1 at 0.3556 0.6880 0.3842
O ×1 at 0.3518 0.9503 0.6160
O ×1 at 0.6429 0.3132 0.6150
Volume 244.3 Å³ per formula unit, formation energy -1097 kcal/mol